Relaxed crystal structures (computed, ±0.03 eV per atom)

ErP5O14
Space group C2/c (No. 15), 160 atoms in the conventional cell
Cell: a = 12.822 Å, b = 12.697 Å, c = 12.350 Å, β = 91.29 °
Er ×4 at 0.5000 0.9797 0.2500; neighbours 8 O at 2.29–2.34 Å
Er ×4 at 0.5000 0.5305 0.2500; neighbours 8 O at 2.25–2.37 Å
P ×8 at 0.3536 0.9656 0.5014; neighbours 4 O at 1.46–1.63 Å
P ×8 at 0.1821 0.8624 0.3912; neighbours 4 O at 1.46–1.56 Å
P ×8 at 0.5246 0.3485 0.0328; neighbours 4 O at 1.46–1.63 Å
P ×8 at 0.6493 0.1682 0.1022; neighbours 4 O at 1.46–1.56 Å
P ×8 at 0.3226 0.7508 0.2398; neighbours 4 O at 1.47–1.62 Å
O ×8 at 0.5609 0.4023 0.1328; neighbours 1 P at 1.48 Å, 1 Er at 2.32 Å
O ×8 at 0.4757 0.6004 0.0735; neighbours 1 P at 1.46 Å, 1 Er at 2.37 Å
O ×8 at 0.4235 0.9345 0.4136; neighbours 1 P at 1.48 Å, 1 Er at 2.34 Å
O ×8 at 0.6133 0.0380 0.3847; neighbours 1 P at 1.46 Å, 1 Er at 2.31 Å
O ×8 at 0.2493 0.8957 0.4927; neighbours 2 P at 1.56–1.61 Å
O ×8 at 0.5910 0.3011 0.4445; neighbours 2 P at 1.56–1.63 Å
O ×8 at 0.8473 0.9511 0.1780; neighbours 1 P at 1.46 Å, 1 Er at 2.36 Å
O ×8 at 0.3850 0.1555 0.7164; neighbours 1 P at 1.47 Å, 1 Er at 2.29 Å
O ×8 at 0.3711 0.3506 0.7679; neighbours 1 P at 1.47 Å, 1 Er at 2.25 Å
O ×8 at 0.2418 0.2282 0.8354; neighbours 2 P at 1.55–1.61 Å
O ×8 at 0.7447 0.7625 0.6357; neighbours 2 P at 1.56–1.62 Å
O ×8 at 0.6946 0.9184 0.5266; neighbours 2 P at 1.56–1.63 Å
O ×8 at 0.5892 0.8713 0.6922; neighbours 1 P at 1.46 Å, 1 Er at 2.33 Å
O ×8 at 0.5867 0.7606 0.5205; neighbours 2 P at 1.56–1.61 Å
Volume 251.3 Å³ per formula unit, formation energy -53.39 eV per formula unit

ErP5O14
Space group Pnma (No. 62), 80 atoms in the conventional cell
Cell: a = 8.655 Å, b = 12.668 Å, c = 8.882 Å
Er ×4 at 0.5193 0.2500 0.0574; neighbours 8 O at 2.25–2.47 Å
P ×4 at 0.9291 0.2500 0.0082; neighbours 4 O at 1.47–1.62 Å
P ×8 at 0.5091 0.5825 0.2982; neighbours 4 O at 1.46–1.57 Å
P ×8 at 0.2570 0.4321 0.2261; neighbours 4 O at 1.47–1.61 Å
O ×8 at 0.3257 0.3720 0.1016; neighbours 1 P at 1.47 Å, 1 Er at 2.31 Å
O ×4 at 0.7721 0.2500 0.9429; neighbours 1 P at 1.48 Å, 1 Er at 2.41 Å
O ×8 at 0.4735 0.6531 0.4373; neighbours 2 P at 1.56–1.62 Å
O ×8 at 0.3888 0.4927 0.3200; neighbours 2 P at 1.55–1.61 Å
O ×4 at 0.9601 0.2500 0.1705; neighbours 1 P at 1.47 Å, 1 Er at 2.47 Å
O ×8 at 0.3443 0.8833 0.8396; neighbours 1 P at 1.47 Å, 1 Er at 2.25 Å
O ×8 at 0.6666 0.9688 0.3446; neighbours 2 P at 1.57–1.61 Å
O ×8 at 0.5060 0.8636 0.1533; neighbours 1 P at 1.46 Å, 1 Er at 2.37 Å
Volume 243.5 Å³ per formula unit, formation energy -53.37 eV per formula unit

Er2P4O13
Space group P2_1/c (No. 14), 76 atoms in the conventional cell
Cell: a = 9.165 Å, b = 8.640 Å, c = 13.893 Å, β = 108.82 °
Er ×4 at 0.9709 0.0179 0.7757; neighbours 7 O at 2.21–2.72 Å
Er ×4 at 0.5579 0.9774 0.7780; neighbours 7 O at 2.17–2.52 Å
P ×4 at 0.7910 0.7755 0.5578; neighbours 4 O at 1.48–1.59 Å
P ×4 at 0.7267 0.2641 0.6666; neighbours 4 O at 1.48–1.60 Å
P ×4 at 0.7738 0.6987 0.8442; neighbours 4 O at 1.49–1.60 Å
P ×4 at 0.4596 0.7640 0.5482; neighbours 4 O at 1.48–1.60 Å
O ×4 at 0.8863 0.6320 0.5834; neighbours 1 P at 1.49 Å, 1 Er at 2.21 Å
O ×4 at 0.8251 0.8960 0.6377; neighbours 1 P at 1.48 Å, 1 Er at 2.22 Å
O ×4 at 0.8950 0.2971 0.6819; neighbours 1 P at 1.52 Å, 2 Er at 2.24–2.72 Å
O ×4 at 0.8660 0.5920 0.8027; neighbours 1 P at 1.49 Å, 1 Er at 2.21 Å
O ×4 at 0.8101 0.6469 0.9601; neighbours 2 P at 1.57–1.60 Å
O ×4 at 0.6147 0.7263 0.5231; neighbours 2 P at 1.59 Å
O ×4 at 0.7301 0.1357 0.7431; neighbours 1 P at 1.53 Å, 2 Er at 2.26–2.34 Å
O ×4 at 0.8102 0.8718 0.8436; neighbours 1 P at 1.53 Å, 2 Er at 2.36–2.38 Å
O ×4 at 0.6538 0.1832 0.5582; neighbours 2 P at 1.58–1.60 Å
O ×4 at 0.6309 0.4007 0.6711; neighbours 1 P at 1.48 Å, 1 Er at 2.17 Å
O ×4 at 0.4838 0.9006 0.6168; neighbours 1 P at 1.49 Å, 1 Er at 2.22 Å
O ×4 at 0.5993 0.6887 0.7935; neighbours 1 P at 1.53 Å, 2 Er at 2.34–2.52 Å
O ×4 at 0.5984 0.1195 0.9192; neighbours 1 P at 1.48 Å, 1 Er at 2.24 Å
Volume 260.3 Å³ per formula unit, formation energy -57.21 eV per formula unit